Relaxed crystal structure (computed, from a machine-learned potential, ±5 kJ/mol per atom)

La2Cu7Al3
Space group P2/m (No. 10), 12 atoms in the conventional cell
Cell: a = 5.262 Å, b = 4.193 Å, c = 9.040 Å, β = 90.56 °
La ×2 at 0.2528 0.0000 0.7488; neighbours 12 Cu at 3.00–3.37 Å, 6 Al at 3.33–3.40 Å, 2 La at 4.19 Å
Al ×2 at 0.7614 0.5000 0.7440; neighbours 7 Cu at 2.55–2.62 Å, 1 Al at 2.70 Å, 4 La at 3.33–3.40 Å
Al ×1 at 0.5000 0.5000 0.0000; neighbours 6 Cu at 2.60–2.63 Å, 2 Al at 2.70 Å, 4 La at 3.34 Å
Cu ×2 at 0.2453 0.0000 0.0838; neighbours 5 Cu at 2.57–3.09 Å, 4 Al at 2.60 Å, 3 La at 3.03 Å
Cu ×2 at 0.7499 0.0000 0.5828; neighbours 2 Al at 2.55 Å, 7 Cu at 2.58–3.04 Å, 3 La at 3.00–3.03 Å
Cu ×1 at 0.0000 0.5000 0.5000; neighbours 2 Al at 2.55 Å, 6 Cu at 2.59–2.63 Å, 4 La at 3.34 Å
Cu ×1 at 0.0000 0.5000 0.0000; neighbours 4 Cu at 2.57 Å, 4 Al at 2.62 Å, 4 La at 3.37 Å
Cu ×1 at 0.5000 0.5000 0.5000; neighbours 6 Cu at 2.58–2.63 Å, 2 Al at 2.59 Å, 4 La at 3.35 Å
Volume 199.4 Å³ per formula unit, formation energy -384 kJ/mol

---

Relaxed crystal structures (±0.05 eV/atom)

### LaNi3CuAl
Space group P2/m (No. 10), 6 atoms in the conventional cell
Cell: a = 4.986 Å, b = 4.069 Å, c = 5.117 Å, β = 118.24 °
La ×1; neighbours 10 Ni at 2.92–3.27 Å, 4 Cu at 3.22 Å, 4 Al at 3.30 Å, 6 La at 4.07–5.12 Å
Al ×1; neighbours 6 Ni at 2.48 Å, 2 Cu at 2.56 Å, 4 La at 3.30 Å
Cu ×1; neighbours 6 Ni at 2.56–2.59 Å, 2 Al at 2.56 Å, 4 La at 3.22 Å
Ni ×2; neighbours 2 Al at 2.48 Å, 5 Ni at 2.50–3.10 Å, 2 Cu at 2.56 Å, 3 La at 2.92–2.96 Å
Ni ×1; neighbours 2 Al at 2.49 Å, 4 Ni at 2.50 Å, 2 Cu at 2.59 Å, 4 La at 3.27 Å
Volume 91.5 Å³ per formula unit, formation energy -0.392 eV/atom

### SrCuLaAlO5
Space group Pbcm (No. 57), 36 atoms in the conventional cell
Cell: a = 7.869 Å, b = 11.031 Å, c = 5.424 Å
Sr ×4; neighbours 10 O at 2.58–3.13 Å
La ×4; neighbours 8 O at 2.31–2.81 Å
Al ×4; neighbours 4 O at 1.73–1.76 Å
Cu ×4; neighbours 5 O at 1.92–2.41 Å
O ×4; neighbours 1 Al at 1.76 Å, 1 Cu at 2.41 Å, 3 La at 2.54–2.81 Å, 1 Sr at 2.66 Å
O ×4; neighbours 2 Cu at 1.92 Å, 2 La at 2.55 Å, 2 Sr at 2.83 Å
O ×4; neighbours 2 Al at 1.75 Å, 2 Sr at 2.58 Å
O ×4; neighbours 2 Cu at 1.95 Å, 2 La at 2.50 Å, 2 Sr at 2.68 Å
O ×4; neighbours 1 Al at 1.73 Å, 1 La at 2.31 Å, 3 Sr at 2.97–3.13 Å
Volume 117.7 Å³ per formula unit, formation energy -2.929 eV/atom